A3GaFeS7 (P6_3), A = La, Pr, Nd, Sm, Tb and Dy (calculated, ±0.03 eV per atom)

compound,a (Å),c (Å),volume per formula unit (Å³),A–S distance (Å),formation energy from the elements (eV per formula unit)
La3GaFeS7,10.188,5.949,267.5,2.86,-22.37
Pr3GaFeS7,9.949,5.973,256.0,2.81,-21.74
Nd3GaFeS7,9.853,6.033,253.6,2.80,-21.69
Sm3GaFeS7,9.763,6.050,249.7,2.78,-21.40
Tb3GaFeS7,9.595,6.083,242.5,2.74,-21.31
Dy3GaFeS7,9.589,6.070,241.6,2.74,-21.43


E3GaO6 (Cmc2_1), E = La, Pr, Nd, Sm, Eu, Gd, Tb, Dy, Ho and Er (±3 kJ/mol per atom)

compound	a (Å)	b (Å)	c (Å)	E–O distance (Å)	formation energy (kJ/mol)
La3GaO6	9.367	11.776	5.665	2.33	-3296
Pr3GaO6	9.193	11.544	5.573	2.28	-3296
Nd3GaO6	9.134	11.466	5.545	2.27	-3308
Sm3GaO6	9.025	11.327	5.490	2.24	-3317
Eu3GaO6	8.986	11.281	5.468	2.23	-3081
Gd3GaO6	8.946	11.214	5.454	2.22	-3346
Tb3GaO6	8.882	11.135	5.420	2.21	-3372
Dy3GaO6	8.835	11.074	5.394	2.19	-3387
Ho3GaO6	8.792	11.017	5.375	2.18	-3411
Er3GaO6	8.758	10.969	5.357	2.17	-3426